# Relaxed crystal structure (calculated, machine-learned potential, ±0.03 eV per atom)

### Mn3SbO8
Space group Cmc2_1 (No. 36), 48 atoms in the conventional cell
Cell: a = 5.751 Å, b = 9.964 Å, c = 9.139 Å
Mn ×8; neighbours 6 O at 1.88–1.95 Å
Mn ×4; neighbours 6 O at 1.88–2.08 Å
Sb ×4; neighbours 6 O at 1.94–2.06 Å
O ×8; neighbours 2 Mn at 1.92–2.00 Å, 1 Sb at 1.94 Å
O ×4; neighbours 2 Mn at 1.91 Å, 1 Sb at 2.06 Å
O ×4; neighbours 3 Mn at 1.90 Å
O ×4; neighbours 3 Mn at 1.88–1.90 Å
O ×8; neighbours 2 Mn at 1.88–2.08 Å, 1 Sb at 2.01 Å
O ×4; neighbours 2 Mn at 1.95 Å, 1 Sb at 1.97 Å
Volume 130.9 Å³ per formula unit, formation energy -21.00 eV per formula unit